Relaxed crystal structures (calculated, from a machine-learned potential, ±0.7 kcal/mol per atom)

CdS
Space group P6_3mc (No. 186), 4 atoms in the conventional cell
Cell: a = 4.127 Å, c = 6.708 Å
Cd ×2 at 0.6667 0.3333 0.5000
S ×2 at 0.6667 0.3333 0.8769
Volume 49.5 Å³ per formula unit, formation energy -37 kcal/mol

CdS
Space group F-43m (No. 216), 8 atoms in the conventional cell
Cell: a = 5.826 Å
Cd ×4 at 0.0000 0.0000 0.0000
S ×4 at 0.7500 0.2500 0.2500
Volume 49.4 Å³ per formula unit, formation energy -37 kcal/mol

CdS
Space group Fm-3m (No. 225), 8 atoms in the conventional cell
Cell: a = 5.402 Å
Cd ×4 at 0.5000 0.0000 0.0000
S ×4 at 0.0000 0.0000 0.0000
Volume 39.4 Å³ per formula unit, formation energy -34 kcal/mol

Cd2S
Space group P3m1 (No. 156), 3 atoms in the conventional cell
Cell: a = 3.814 Å, c = 5.795 Å
Cd ×1 at 0.6667 0.3333 0.5799
Cd ×1 at 0.3333 0.6667 0.9353
S ×1 at 0.3333 0.6667 0.3619
Volume 73.0 Å³ per formula unit, formation energy -17 kcal/mol

Zn4CdSe4S
Space group Imm2 (No. 44), 20 atoms in the conventional cell
Cell: a = 4.016 Å, b = 20.043 Å, c = 5.693 Å
Zn ×4 at 0.5000 0.4008 0.5033
Zn ×4 at 0.0000 0.2972 0.0042
Cd ×2 at 0.5000 0.0000 0.4855
Se ×4 at 0.0000 0.3955 0.2584
Se ×4 at 0.5000 0.3015 0.7569
S ×2 at 0.0000 0.0000 0.2189
Volume 229.1 Å³ per formula unit, formation energy -208 kcal/mol

ZnCdSeS
Space group P3m1 (No. 156), 4 atoms in the conventional cell
Cell: a = 4.029 Å, c = 6.710 Å
Zn ×1 at 0.3333 0.6667 0.0099
Cd ×1 at 0.0000 0.0000 0.4832
Se ×1 at 0.3333 0.6667 0.6460
S ×1 at 0.0000 0.0000 0.1088
Volume 94.3 Å³ per formula unit, formation energy -76 kcal/mol

CdSm2S4
Space group I-42d (No. 122), 28 atoms in the conventional cell
Cell: a = 8.290 Å, c = 8.631 Å
Sm ×8 at 0.7500 0.3620 0.8750
Cd ×4 at 0.5000 0.5000 0.5000
S ×16 at 0.8077 0.0694 0.6872
Volume 148.3 Å³ per formula unit, formation energy -300 kcal/mol

SrCd4S5
Space group R-3m (No. 166), 30 atoms in the conventional cell
Cell: a = 3.915 Å, c = 47.385 Å
Sr ×3 at 0.6667 0.3333 0.3333
Cd ×6 at 0.3333 0.6667 0.2633
Cd ×6 at 0.0000 0.0000 0.1988
S ×6 at 0.6667 0.3333 0.0385
S ×3 at 0.3333 0.6667 0.1667
S ×6 at 0.0000 0.0000 0.1023
Volume 209.7 Å³ per formula unit, formation energy -242 kcal/mol